Lowest-energy products of mixtures of solids, 0 K (calculated, from a machine-learned potential)

HfTe2 + Al2Te3: no products of lower energy found

Np2Se5 + Tm2Se3: no products of lower energy found

PrCl3 + HfCl4: no products of lower energy found

Rh2O3 + 3 Cu ⟶ Rh + Cu2O + CuRhO2
Formation energies (eV): Rh2O3 -4.285; Cu 0.000; Rh 0.000; Cu2O -1.827; CuRhO2 -3.312.
ΔE = 1×(0.000) + 1×(-1.827) + 1×(-3.312) − 1×(-4.285) − 3×(0.000) ≈ -0.85 ± 0.16 eV

ErF3 + HoF3: no products of lower energy found

3 SnCl2 + 2 Ho ⟶ 3 Sn + 2 HoCl3
Formation energies (eV): SnCl2 -3.461; Ho 0.000; Sn 0.000; HoCl3 -10.027.
ΔE = 3×(0.000) + 2×(-10.027) − 3×(-3.461) − 2×(0.000) ≈ -9.67 ± 0.2 eV

Rb2Te + Ru: no products of lower energy found

LuF3 + Co: no products of lower energy found

3 TcCl4 + 4 Tb ⟶ 3 Tc + 4 TbCl3
Formation energies (eV): TcCl4 -4.031; Tb 0.000; Tc 0.000; TbCl3 -10.494.
ΔE = 3×(0.000) + 4×(-10.494) − 3×(-4.031) − 4×(0.000) ≈ -29.88 ± 0.4 eV

3 SnI4 + 4 Ho ⟶ 3 Sn + 4 HoI3
Formation energies (eV): SnI4 -2.12; Ho 0.00; Sn 0.00; HoI3 -6.02.
ΔE = 3×(0.00) + 4×(-6.02) − 3×(-2.12) − 4×(0.00) = -17.72 ± 0.4 eV

* * *

PtS2 + 2 Be → Pt + 2 BeS
Formation energies (kcal/mol): PtS2 -26; Be 0; Pt 0; BeS -62.
ΔE = 1×(0) + 2×(-62) − 1×(-26) − 2×(0) = -98 ± 4 kcal/mol

3 PtTe2 + 7 Cr → 3 CrPt + 2 Cr2Te3
Formation energies (kcal/mol): PtTe2 -27.2; Cr 0.0; CrPt -12.7; Cr2Te3 -40.8.
ΔE = 3×(-12.7) + 2×(-40.8) − 3×(-27.2) − 7×(0.0) ≈ -38 ± 14 kcal/mol

* * *

Lu2Se3 + Dy2Se3: no products of lower energy found

CeBr3 + La -> Ce + LaBr3
Formation energies (eV): CeBr3 -8.9668; La 0.0000; Ce 0.0000; LaBr3 -9.1722.
ΔE = 1×(0.0000) + 1×(-9.1722) − 1×(-8.9668) − 1×(0.0000) ≈ -0.21 ± 0.1 eV

P2S5 + 10 Li -> 2 P + 5 Li2S
Formation energies (eV): P2S5 -1.402; Li 0.000; P 0.000; Li2S -4.634.
ΔE = 2×(0.000) + 5×(-4.634) − 1×(-1.402) − 10×(0.000) ≈ -21.77 ± 0.6 eV

3 Np2O5 + 4 Na -> 5 NpO2 + Na4NpO5
Formation energies (eV): Np2O5 -22.54; Na 0.00; NpO2 -11.03; Na4NpO5 -24.46.
ΔE = 5×(-11.03) + 1×(-24.46) − 3×(-22.54) − 4×(0.00) = -11.99 ± 0.5 eV

3 P2S3 + 6 CoS -> 2 CoS2 + P2S7 + 4 CoPS
Formation energies (eV): P2S3 -1.053; CoS -0.855; CoS2 -1.495; P2S7 -1.580; CoPS -1.957.
ΔE = 2×(-1.495) + 1×(-1.580) + 4×(-1.957) − 3×(-1.053) − 6×(-0.855) ≈ -4.11 ± 0.6 eV

MnTe + Ca -> Mn + CaTe
Formation energies (eV): MnTe -1.18; Ca 0.00; Mn 0.00; CaTe -3.79.
ΔE = 1×(0.00) + 1×(-3.79) − 1×(-1.18) − 1×(0.00) = -2.61 ± 0.12 eV

PdCl2 + Os: no products of lower energy found

5 AuF3 + 2 HoF3 -> Ho2Au5F21
Formation energies (eV): AuF3 -3.837; HoF3 -17.652; Ho2Au5F21 -55.506.
ΔE = 1×(-55.506) − 5×(-3.837) − 2×(-17.652) ≈ -1.02 ± 0.2 eV

2 CrBr3 + 3 Zn -> 2 Cr + 3 ZnBr2
Formation energies (eV): CrBr3 -4.02; Zn 0.00; Cr 0.00; ZnBr2 -3.32.
ΔE = 2×(0.00) + 3×(-3.32) − 2×(-4.02) − 3×(0.00) = -1.92 ± 0.2 eV

CsBr + Hf: no products of lower energy found

* * *

4 Hg2I2 + 8 PtI2 → 5 Pt + 8 HgI2 + Pt3I8   -2.62 ± 0.8 eV
Tm2Te3 + 6 K → 2 Tm + 3 K2Te   -2.56 ± 0.4 eV

* * *

4 MoO3 + 4 Sn = 3 SnO2 + SnMo4O6
Formation energies (kcal/mol): MoO3 −180; Sn 0; SnO2 −138; SnMo4O6 −433.
ΔE = 3×(−138) + 1×(−433) − 4×(−180) − 4×(0) = −127 ± 9 kcal/mol

Ag2S + HgS = Ag2HgS2
Formation energies (kcal/mol): Ag2S −7; HgS −12; Ag2HgS2 −19.
ΔE = 1×(−19) − 1×(−7) − 1×(−12) = 0 ± 3 kcal/mol

SiI4 + LiI: no products of lower energy found

HfO2 + Pd: no products of lower energy found

Al2S3 + US3: no products of lower energy found

3 TaF5 + 5 Ce = 3 Ta + 5 CeF3
Formation energies (kcal/mol): TaF5 −459.8; Ce 0.0; Ta 0.0; CeF3 −408.7.
ΔE = 3×(0.0) + 5×(−408.7) − 3×(−459.8) − 5×(0.0) ≈ −664 ± 10 kcal/mol

ThBr4 + Hf: no products of lower energy found

TiS2 + Sb2S3: no products of lower energy found

TbF3 + CuF2: no products of lower energy found

Er2Te3 + OsTe2: no products of lower energy found

* * *

Gd2Te3 + Tb2Te3: no products of lower energy found
MnS + MgS: no products of lower energy found
Ce2S3 + 3 Lu2S3 ⟶ 2 CeLu3S6   −0.69 ± 0.5 eV
KBr + Hg2Br2: no products of lower energy found
BeCl2 + Ir: no products of lower energy found
3 PdI2 + 4 Fe ⟶ 3 FeI2 + FePd3   −1.83 ± 0.3 eV